Relaxed crystal structures (calculated, from a machine-learned potential, ±1.2 kcal/mol per atom)

### YSnF7
Space group P2_1 (No. 4), 18 atoms in the conventional cell
Cell: a = 5.929 Å, b = 5.657 Å, c = 8.085 Å, β = 102.89 °
Y ×2 at 0.6562 0.7527 0.6886
Sn ×2 at 0.8130 0.7615 0.2254
F ×2 at 0.5438 0.4534 0.5192
F ×2 at 0.9436 0.4961 0.7673
F ×2 at 0.7697 0.7555 0.9800
F ×2 at 0.9448 0.0201 0.7569
F ×2 at 0.4026 0.5280 0.7946
F ×2 at 0.5659 0.5286 0.2059
F ×2 at 0.8667 0.7660 0.4718
Volume 132.2 Å³ per formula unit, formation energy -726 kcal/mol

### Mo5Te3O18
Space group C2 (No. 5), 104 atoms in the conventional cell
Cell: a = 14.870 Å, b = 9.257 Å, c = 11.026 Å, β = 102.40 °
Te ×4 at 0.1677 0.8291 0.5423
Te ×4 at 0.9913 0.1810 0.2337
Te ×4 at 0.1824 0.6046 0.0491
Mo ×4 at 0.1457 0.3986 0.5505
Mo ×4 at 0.6424 0.4903 0.0318
Mo ×4 at 0.8570 0.5160 0.2310
Mo ×4 at 0.3529 0.3753 0.7451
Mo ×2 at 0.0000 0.0736 0.5000
Mo ×2 at 0.0000 0.3431 0.0000
O ×4 at 0.7755 0.4336 0.5849
O ×4 at 0.0916 0.3338 0.6948
O ×4 at 0.0995 0.4770 0.9389
O ×4 at 0.9199 0.1773 0.0589
O ×4 at 0.0763 0.7387 0.1995
O ×4 at 0.5878 0.4763 0.6178
O ×4 at 0.9454 0.3364 0.8111
O ×4 at 0.7659 0.6359 0.0949
O ×4 at 0.0762 0.5205 0.4666
O ×4 at 0.7308 0.2715 0.3943
O ×4 at 0.4137 0.5485 0.8299
O ×4 at 0.2325 0.5319 0.6633
O ×4 at 0.9307 0.6482 0.2844
O ×4 at 0.9256 0.8643 0.0492
O ×4 at 0.2815 0.4853 0.1069
O ×4 at 0.2648 0.3592 0.8619
O ×4 at 0.4045 0.4330 0.5987
O ×4 at 0.9244 0.2174 0.5483
Volume 370.5 Å³ per formula unit, formation energy -926 kcal/mol

### LuAg2Cd
Space group Fm-3m (No. 225), 16 atoms in the conventional cell
Cell: a = 6.800 Å
Lu ×4 at 0.5000 0.5000 0.5000
Cd ×4 at 0.0000 0.0000 0.0000
Ag ×8 at 0.2500 0.2500 0.7500
Volume 78.6 Å³ per formula unit, formation energy -24 kcal/mol
Same arrangement of atoms: Hf2MnRh, YAg2Tl, Fe2NiAl, VMn2Ge